# Relaxed crystal structure (calculated, from a machine-learned potential, ±0.03 eV/atom)

CsHgC3N3S3
Space group P2_1/c (No. 14), 88 atoms in the conventional cell
Cell: a = 9.396 Å, b = 10.808 Å, c = 19.623 Å, β = 107.96 °
Cs ×4 at 0.4773 0.7825 0.4278
Cs ×4 at 0.9173 0.7366 0.3295
Hg ×4 at 0.9819 0.7657 0.0906
Hg ×4 at 0.4174 0.7275 0.1321
C ×4 at 0.1988 0.8562 0.2396
C ×4 at 0.1892 0.5029 0.0451
C ×4 at 0.7008 0.8930 0.1457
C ×4 at 0.5564 0.9813 0.2786
C ×4 at 0.1896 0.5135 0.4776
C ×4 at 0.7525 0.5788 0.1130
S ×4 at 0.1920 0.9098 0.1588
S ×4 at 0.2005 0.6527 0.0255
S ×4 at 0.5268 0.9115 0.0905
S ×4 at 0.4978 0.6257 0.2486
S ×4 at 0.8237 0.6226 0.4844
S ×4 at 0.9380 0.5779 0.1516
N ×4 at 0.2047 0.8203 0.2965
N ×4 at 0.8226 0.8972 0.4458
N ×4 at 0.8244 0.8819 0.1824
N ×4 at 0.5916 0.8791 0.2946
N ×4 at 0.2055 0.6084 0.4524
N ×4 at 0.6225 0.5772 0.0869
Volume 237.0 Å³ per formula unit, formation energy -0.030 eV/atom

# Relaxed crystal structures (±5 kJ/mol per atom)

Ca2AlFeO5
Space group Ima2 (No. 46), 36 atoms in the conventional cell
Cell: a = 14.343 Å, b = 5.595 Å, c = 5.326 Å
Ca ×8 at 0.6095 0.9699 0.4945; neighbours 8 O at 2.30–2.91 Å
Al ×4 at 0.7500 0.4246 0.4623; neighbours 4 O at 1.74–1.80 Å
Fe ×4 at 0.5000 0.0000 0.0046; neighbours 6 O at 1.93–2.14 Å
O ×4 at 0.7500 0.3522 0.1322; neighbours 2 Al at 1.79 Å, 2 Ca at 2.36 Å
O ×8 at 0.6461 0.9292 0.0304; neighbours 1 Al at 1.74 Å, 1 Fe at 2.14 Å, 3 Ca at 2.30–2.91 Å
O ×8 at 0.9856 0.2466 0.7535; neighbours 2 Fe at 1.93–1.95 Å, 4 Ca at 2.45–2.56 Å
Volume 106.9 Å³ per formula unit, formation energy -2567 kJ/mol

K2FeH2OF5
Space group C2/c (No. 15), 44 atoms in the conventional cell
Cell: a = 9.651 Å, b = 7.826 Å, c = 7.840 Å, β = 97.95 °
K ×8 at 0.7974 0.5043 0.4613; neighbours 7 F at 2.64–2.81 Å, 1 O at 3.14 Å
Fe ×4 at 0.0000 0.7957 0.2500; neighbours 5 F at 1.91–1.93 Å, 1 O at 2.06 Å
H ×8 at 0.9703 0.1279 0.3429; neighbours 1 O at 0.98 Å
O ×4 at 0.0000 0.0585 0.2500; neighbours 2 H at 0.98 Å, 1 Fe at 2.06 Å, 2 K at 3.14 Å
F ×4 at 0.0000 0.5511 0.2500; neighbours 1 Fe at 1.91 Å, 4 K at 2.76–2.81 Å
F ×8 at 0.0799 0.7964 0.4896; neighbours 1 Fe at 1.93 Å, 2 K at 2.64–2.69 Å
F ×8 at 0.1838 0.8074 0.1862; neighbours 1 Fe at 1.91 Å, 3 K at 2.65–2.75 Å
Volume 146.6 Å³ per formula unit, formation energy -2563 kJ/mol

Ba2MgCu3EuO7
Space group Cm (No. 8), 28 atoms in the conventional cell
Cell: a = 28.245 Å, b = 3.925 Å, c = 3.650 Å, β = 96.79 °
Ba ×2 at 0.9353 0.5000 0.7245; neighbours 4 O at 2.52–2.57 Å
Ba ×2 at 0.2843 0.0000 0.5841; neighbours 10 O at 2.68–3.52 Å
Eu ×2 at 0.1474 0.0000 0.4587; neighbours 8 O at 2.17–3.30 Å
Mg ×2 at 0.0282 0.0000 0.3410; neighbours 5 O at 2.08–2.56 Å
Cu ×2 at 0.0713 0.5000 0.8861; neighbours 4 O at 1.90–2.06 Å
Cu ×2 at 0.3585 0.5000 0.1516; neighbours 3 O at 1.99–2.06 Å
Cu ×2 at 0.2125 0.5000 0.0183; neighbours 5 O at 1.98–2.04 Å
O ×2 at 0.2033 0.0000 0.0098; neighbours 2 Cu at 1.98 Å, 2 Eu at 2.41 Å, 2 Ba at 2.91 Å
O ×2 at 0.2850 0.5000 0.0849; neighbours 2 Cu at 2.03–2.06 Å, 4 Ba at 2.68 Å
O ×2 at 0.1801 0.5000 0.4889; neighbours 2 Cu at 2.04 Å, 2 Eu at 2.17 Å, 2 Ba at 3.52 Å
O ×2 at 0.0529 0.5000 0.3692; neighbours 2 Cu at 1.90 Å, 2 Mg at 2.08 Å, 2 Eu at 3.30 Å
O ×2 at 0.0932 0.0000 0.9094; neighbours 2 Cu at 2.06 Å, 2 Eu at 2.37 Å, 1 Mg at 2.56 Å
O ×2 at 0.9916 0.0000 0.8105; neighbours 2 Mg at 2.08–2.10 Å, 2 Ba at 2.52 Å
O ×2 at 0.3712 0.0000 0.1630; neighbours 2 Cu at 1.99 Å, 4 Ba at 2.55–3.04 Å
Volume 200.9 Å³ per formula unit, formation energy -2773 kJ/mol

LaMo6Se4S4
Space group P1 (No. 1), 15 atoms in the conventional cell
Cell: a = 6.617 Å, b = 6.618 Å, c = 6.660 Å, α = 90.79 °, β = 91.43 °, γ = 90.07 °
La ×1 at 0.9922 0.0153 0.9987; neighbours 4 S at 2.82–3.08 Å, 4 Se at 3.01–3.20 Å
Mo ×1 at 0.2337 0.5559 0.5768; neighbours 2 S at 2.39–2.51 Å, 3 Se at 2.53–2.67 Å, 4 Mo at 2.64–2.73 Å
Mo ×1 at 0.5608 0.4192 0.7646; neighbours 2 S at 2.40–2.46 Å, 3 Se at 2.54–2.68 Å, 4 Mo at 2.63–2.73 Å
Mo ×1 at 0.4194 0.2303 0.4410; neighbours 3 S at 2.39–2.52 Å, 2 Se at 2.54–2.65 Å, 4 Mo at 2.63–2.71 Å
Mo ×1 at 0.7710 0.4373 0.4217; neighbours 3 S at 2.40–2.64 Å, 2 Se at 2.57–2.65 Å, 4 Mo at 2.66–2.71 Å
Mo ×1 at 0.4406 0.5750 0.2340; neighbours 2 S at 2.41–2.48 Å, 3 Se at 2.56–2.71 Å, 4 Mo at 2.65–2.70 Å
Mo ×1 at 0.5852 0.7699 0.5567; neighbours 2 S at 2.39–2.62 Å, 3 Se at 2.56–2.66 Å, 4 Mo at 2.65–2.73 Å
Se ×1 at 0.3815 0.7596 0.8776; neighbours 4 Mo at 2.56–2.71 Å, 1 La at 3.20 Å
Se ×1 at 0.2409 0.8758 0.3726; neighbours 4 Mo at 2.53–2.66 Å, 1 La at 3.10 Å
Se ×1 at 0.8851 0.6256 0.7593; neighbours 4 Mo at 2.54–2.67 Å, 1 La at 3.09 Å
Se ×1 at 0.6181 0.2387 0.1196; neighbours 4 Mo at 2.54–2.68 Å, 1 La at 3.01 Å
S ×1 at 0.2436 0.2428 0.7506; neighbours 3 Mo at 2.39 Å, 1 La at 2.82 Å
S ×1 at 0.7597 0.7517 0.2465; neighbours 3 Mo at 2.39–2.41 Å, 1 La at 2.89 Å
S ×1 at 0.7420 0.1288 0.6216; neighbours 4 Mo at 2.46–2.62 Å, 1 La at 3.08 Å
S ×1 at 0.1261 0.3740 0.2588; neighbours 4 Mo at 2.46–2.64 Å, 1 La at 3.04 Å
Volume 291.6 Å³ per formula unit, formation energy -1417 kJ/mol

TmMn2Ge2
Space group I4/mmm (No. 139), 10 atoms in the conventional cell
Cell: a = 3.915 Å, c = 10.806 Å
Tm ×2 at 0.0000 0.0000 0.0000; neighbours 8 Ge at 3.04 Å, 8 Mn at 3.34 Å, 4 Tm at 3.92 Å
Mn ×4 at 0.0000 0.5000 0.2500; neighbours 4 Ge at 2.44 Å, 4 Mn at 2.77 Å, 4 Tm at 3.34 Å
Ge ×4 at 0.5000 0.5000 0.1152; neighbours 4 Mn at 2.44 Å, 1 Ge at 2.49 Å, 4 Tm at 3.04 Å
Volume 82.8 Å³ per formula unit, formation energy -275 kJ/mol

NiAuSn2
Space group P-3m1 (No. 164), 4 atoms in the conventional cell
Cell: a = 4.096 Å, c = 5.244 Å
Ni ×1 at 0.0000 0.0000 0.0000; neighbours 6 Sn at 2.62 Å, 2 Au at 2.62 Å
Sn ×2 at 0.3333 0.6667 0.2144; neighbours 3 Ni at 2.62 Å, 3 Au at 2.80 Å, 3 Sn at 3.26 Å
Au ×1 at 0.0000 0.0000 0.5000; neighbours 2 Ni at 2.62 Å, 6 Sn at 2.80 Å
Volume 76.2 Å³ per formula unit, formation energy -94 kJ/mol

BaOs4Sb12
Space group Im-3 (No. 204), 34 atoms in the conventional cell
Cell: a = 9.322 Å
Ba ×2 at 0.5000 0.5000 0.5000; neighbours 12 Sb at 3.52 Å, 8 Os at 4.04 Å
Sb ×24 at 0.1573 0.3435 0.0000; neighbours 2 Os at 2.63 Å, 2 Sb at 2.92–2.93 Å, 1 Ba at 3.52 Å
Os ×8 at 0.7500 0.7500 0.2500; neighbours 6 Sb at 2.63 Å, 2 Ba at 4.04 Å
Volume 405.1 Å³ per formula unit, formation energy -419 kJ/mol

Ce3Ru2In3
Space group C2/m (No. 12), 16 atoms in the conventional cell
Cell: a = 16.270 Å, b = 4.790 Å, c = 4.920 Å, β = 96.52 °
Ce ×4 at 0.1716 0.0000 0.5715; neighbours 4 Ru at 2.33–3.30 Å, 7 In at 3.45–3.66 Å, 8 Ce at 3.63–4.92 Å
Ce ×2 at 0.5000 0.5000 0.0000; neighbours 8 In at 3.22–3.43 Å, 2 Ru at 3.42 Å, 8 Ce at 3.68–4.92 Å
In ×4 at 0.1328 0.5000 0.0447; neighbours 3 Ru at 2.72–2.78 Å, 7 Ce at 3.22–3.53 Å, 2 In at 3.25–3.28 Å
In ×2 at 0.5000 0.0000 0.5000; neighbours 4 In at 3.25–3.28 Å, 8 Ce at 3.43–3.66 Å
Ru ×4 at 0.2111 0.0000 0.1317; neighbours 5 Ce at 2.33–3.42 Å, 3 In at 2.72–2.78 Å, 2 Ru at 3.06 Å
Volume 190.5 Å³ per formula unit, formation energy -430 kJ/mol